# Crystal structure (computed, ±0.7 kcal/mol per atom)

Pr5Bi3Br
Space group P6_3/mcm (No. 193), 18 atoms in the conventional cell
Cell: a = 9.524 Å, c = 6.586 Å
Pr ×6 at 0.0000 0.7283 0.2500; neighbours 2 Br at 3.07 Å, 5 Bi at 3.25–3.46 Å, 4 Pr at 3.87 Å
Pr ×4 at 0.6667 0.3333 0.0000; neighbours 8 Pr at 3.29–3.87 Å, 6 Bi at 3.39 Å
Bi ×6 at 0.0000 0.3834 0.2500; neighbours 9 Pr at 3.25–3.46 Å
Br ×2 at 0.0000 0.0000 0.0000; neighbours 6 Pr at 3.07 Å
Volume 258.7 Å³ per formula unit, formation energy -258 kcal/mol
Same arrangement of atoms: Ta5Si3N, La5In3Br, Zr5Sb3S

# Crystal structures (±0.05 eV per atom)

BaCa3O4
Space group Pm-3m (No. 221), 8 atoms in the conventional cell
Cell: a = 5.036 Å
Ba ×1 at 0.5000 0.5000 0.5000; neighbours 6 O at 2.52 Å
Ca ×3 at 0.0000 0.0000 0.5000; neighbours 6 O at 2.52 Å
O ×1 at 0.0000 0.0000 0.0000; neighbours 6 Ca at 2.52 Å
O ×3 at 0.5000 0.5000 0.0000; neighbours 2 Ba at 2.52 Å, 4 Ca at 2.52 Å
Volume 127.7 Å³ per formula unit, formation energy -24.03 eV per formula unit

---

Ba4ZrN4
Space group P-1 (No. 2), 18 atoms in the conventional cell
Cell: a = 6.814 Å, b = 6.859 Å, c = 9.894 Å, α = 71.97 °, β = 78.97 °, γ = 66.12 °
Ba ×2 at 0.7665 0.5777 0.1626; neighbours 5 N at 2.67–3.03 Å
Ba ×2 at 0.7497 0.2373 0.9630; neighbours 4 N at 2.65–2.79 Å
Ba ×2 at 0.7183 0.4938 0.5647; neighbours 5 N at 2.72–2.92 Å
Ba ×2 at 0.2129 0.9710 0.6197; neighbours 6 N at 2.81–3.49 Å
Zr ×2 at 0.7185 0.8472 0.7587; neighbours 4 N at 2.09–2.12 Å
N ×2 at 0.9616 0.6890 0.6214; neighbours 1 Zr at 2.09 Å, 5 Ba at 2.72–3.05 Å
N ×2 at 0.8932 0.8219 0.9223; neighbours 1 Zr at 2.11 Å, 5 Ba at 2.67–3.49 Å
N ×2 at 0.5169 0.6659 0.8135; neighbours 1 Zr at 2.10 Å, 5 Ba at 2.65–2.96 Å
N ×2 at 0.4571 0.8363 0.3663; neighbours 1 Zr at 2.12 Å, 5 Ba at 2.76–3.08 Å
Volume 200.5 Å³ per formula unit, formation energy -8.35 eV per formula unit

---

BaCoEu2O5
Space group Immm (No. 71), 18 atoms in the conventional cell
Cell: a = 3.763 Å, b = 5.830 Å, c = 11.587 Å
Ba ×2 at 0.5000 0.5000 0.5000; neighbours 10 O at 2.91–2.95 Å
Eu ×4 at 0.5000 0.0000 0.7035; neighbours 7 O at 2.29–2.44 Å
Co ×2 at 0.0000 0.0000 0.5000; neighbours 6 O at 1.88–2.22 Å
O ×8 at 0.5000 0.2573 0.8524; neighbours 1 Co at 2.22 Å, 3 Eu at 2.29–2.44 Å, 2 Ba at 2.95 Å
O ×2 at 0.0000 0.5000 0.0000; neighbours 2 Co at 1.88 Å, 2 Eu at 2.36 Å, 2 Ba at 2.91 Å
Volume 127.1 Å³ per formula unit, formation energy -25.78 eV per formula unit